Crystal structures (computed, ±6 kJ/mol per atom)

Pr2SnS5
Space group Pbam (No. 55), 16 atoms in the conventional cell
Cell: a = 7.753 Å, b = 11.125 Å, c = 3.939 Å
Pr ×4 at 0.4332 0.1693 0.0000; neighbours 9 S at 2.77–3.32 Å
Sn ×2 at 0.5000 0.5000 0.5000; neighbours 6 S at 2.53–2.58 Å
S ×4 at 0.3498 0.7018 0.5000; neighbours 1 Sn at 2.53 Å, 4 Pr at 2.96 Å
S ×2 at 0.0000 0.5000 0.5000; neighbours 4 Pr at 2.77 Å
S ×4 at 0.8132 0.0748 0.0000; neighbours 2 Sn at 2.58 Å, 3 Pr at 3.00–3.32 Å
Volume 169.9 Å³ per formula unit, formation energy -1343 kJ/mol

AcEuZn2
Space group Fm-3m (No. 225), 16 atoms in the conventional cell
Cell: a = 7.670 Å
Ac ×4 at 0.5000 0.0000 0.0000; neighbours 8 Zn at 3.32 Å, 6 Eu at 3.84 Å
Eu ×4 at 0.0000 0.0000 0.0000; neighbours 8 Zn at 3.32 Å, 6 Ac at 3.84 Å
Zn ×8 at 0.2500 0.7500 0.7500; neighbours 4 Eu at 3.32 Å, 4 Ac at 3.32 Å
Volume 112.8 Å³ per formula unit, formation energy -94 kJ/mol
Same arrangement of atoms: DyAu2In, LiZn2Al, NaYbAu2, YbPrZn2

Li3Cu2Fe2O8
Space group P-1 (No. 2), 15 atoms in the conventional cell
Cell: a = 5.500 Å, b = 5.618 Å, c = 6.064 Å, α = 62.89 °, β = 63.52 °, γ = 89.97 °
Li ×1 at 0.0000 0.0000 0.5000; neighbours 6 O at 2.09–2.42 Å
Li ×1 at 0.5000 0.5000 0.0000; neighbours 6 O at 2.10–2.15 Å
Li ×1 at 0.0000 0.5000 0.5000; neighbours 4 O at 1.97 Å
Fe ×1 at 0.5000 0.5000 0.5000; neighbours 6 O at 1.83–2.27 Å
Fe ×1 at 0.5000 0.0000 0.5000; neighbours 6 O at 1.97–2.11 Å
Cu ×1 at 0.0000 0.0000 0.0000; neighbours 4 O at 1.84 Å
Cu ×1 at 0.5000 0.0000 0.0000; neighbours 6 O at 1.84–2.37 Å
O ×2 at 0.7154 0.7151 0.5405; neighbours 2 Fe at 1.86–1.98 Å, 3 Li at 1.97–2.15 Å
O ×2 at 0.7361 0.2706 0.4932; neighbours 2 Fe at 1.83–1.97 Å, 2 Li at 1.97–2.10 Å, 1 Cu at 2.37 Å
O ×2 at 0.2751 0.8085 0.9500; neighbours 2 Cu at 1.85 Å, 1 Fe at 2.11 Å, 1 Li at 2.12 Å
O ×2 at 0.2587 0.2264 0.9829; neighbours 2 Cu at 1.84 Å, 2 Li at 2.10–2.42 Å, 1 Fe at 2.27 Å
Volume 144.4 Å³ per formula unit, formation energy -2024 kJ/mol

---

Crystal structures (±1.2 kcal/mol per atom)

### Na2SnCPO7
Space group P2_1 (No. 4), 24 atoms in the conventional cell
Cell: a = 4.955 Å, b = 6.697 Å, c = 9.452 Å, β = 92.50 °
Na ×2 at 0.2228 0.2524 0.0976; neighbours 7 O at 2.30–2.91 Å
Na ×2 at 0.7399 0.4959 0.2423; neighbours 7 O at 2.23–2.93 Å
Sn ×2 at 0.2526 0.7797 0.3441; neighbours 6 O at 2.05–2.91 Å
P ×2 at 0.2150 0.2733 0.4247; neighbours 4 O at 1.53 Å
C ×2 at 0.2661 0.7063 0.0446; neighbours 3 O at 1.26–1.33 Å
O ×2 at 0.4426 0.7596 0.1481; neighbours 1 C at 1.33 Å, 1 Sn at 2.12 Å, 2 Na at 2.44–2.91 Å
O ×2 at 0.6840 0.2550 0.0801; neighbours 1 C at 1.26 Å, 3 Na at 2.23–2.67 Å
O ×2 at 0.0557 0.6092 0.0762; neighbours 1 C at 1.27 Å, 3 Na at 2.31–2.53 Å, 1 Sn at 2.91 Å
O ×2 at 0.2791 0.0920 0.3325; neighbours 1 P at 1.54 Å, 1 Sn at 2.10 Å, 1 Na at 2.47 Å
O ×2 at 0.3059 0.4534 0.3390; neighbours 1 P at 1.53 Å, 1 Sn at 2.20 Å, 3 Na at 2.39–2.93 Å
O ×2 at 0.6404 0.7613 0.4281; neighbours 1 P at 1.54 Å, 1 Sn at 2.05 Å, 1 Na at 2.56 Å
O ×2 at 0.9089 0.2902 0.4456; neighbours 1 P at 1.54 Å, 1 Sn at 2.18 Å, 1 Na at 2.48 Å
Volume 156.7 Å³ per formula unit, formation energy -554 kcal/mol

### Ho2Re3Si5
Space group P4/mnc (No. 128), 40 atoms in the conventional cell
Cell: a = 10.904 Å, c = 5.456 Å
Ho ×8 at 0.5780 0.7374 0.5000; neighbours 9 Si at 2.81–3.21 Å, 7 Re at 3.09–3.63 Å, 4 Ho at 3.85–3.94 Å
Re ×8 at 0.8774 0.8537 0.5000; neighbours 6 Si at 2.44–2.53 Å, 2 Re at 2.94 Å, 5 Ho at 3.09–3.63 Å
Re ×4 at 0.5000 0.0000 0.2500; neighbours 6 Si at 2.47–2.66 Å, 2 Re at 2.73 Å, 4 Ho at 3.28 Å
Si ×8 at 0.6725 0.1725 0.2500; neighbours 3 Re at 2.46–2.66 Å, 2 Si at 2.59 Å, 4 Ho at 3.12–3.21 Å
Si ×4 at 0.5000 0.5000 0.2643; neighbours 4 Re at 2.53 Å, 1 Si at 2.57 Å, 4 Ho at 3.01 Å
Si ×8 at 0.6864 0.9710 0.5000; neighbours 4 Re at 2.44–2.47 Å, 2 Si at 2.59 Å, 3 Ho at 2.81–2.90 Å
Volume 162.2 Å³ per formula unit, formation energy -135 kcal/mol

### K2TlCuF6
Space group P-1 (No. 2), 10 atoms in the conventional cell
Cell: a = 5.893 Å, b = 5.944 Å, c = 6.026 Å, α = 118.68 °, β = 90.48 °, γ = 118.98 °
K ×2 at 0.2438 0.4877 0.7346; neighbours 12 F at 2.66–3.40 Å
Tl ×1 at 0.0000 0.0000 0.0000; neighbours 6 F at 2.27–2.31 Å
Cu ×1 at 0.5000 0.0000 0.5000; neighbours 6 F at 1.96–2.15 Å
F ×2 at 0.6829 0.9134 0.6902; neighbours 1 Cu at 1.96 Å, 1 Tl at 2.31 Å, 4 K at 2.74–3.39 Å
F ×2 at 0.7525 0.4827 0.8101; neighbours 1 Cu at 2.15 Å, 1 Tl at 2.27 Å, 4 K at 2.66–3.37 Å
F ×2 at 0.2274 0.9373 0.6890; neighbours 1 Cu at 1.97 Å, 1 Tl at 2.30 Å, 4 K at 2.74–3.40 Å
Volume 153.8 Å³ per formula unit, formation energy -519 kcal/mol

### TbAgAs2
Space group P2_1/m (No. 11), 8 atoms in the conventional cell
Cell: a = 3.956 Å, b = 3.942 Å, c = 10.280 Å, β = 90.78 °
Tb ×2 at 0.2394 0.7500 0.2276; neighbours 8 As at 2.93–3.09 Å, 4 Ag at 3.42 Å, 4 Tb at 3.94 Å
Ag ×2 at 0.2500 0.2500 0.4999; neighbours 4 As at 2.75 Å, 4 Ag at 2.79 Å, 4 Tb at 3.42 Å
As ×2 at 0.2838 0.2500 0.9981; neighbours 2 As at 2.61 Å, 4 Tb at 3.01–3.09 Å
As ×2 at 0.2572 0.7500 0.6869; neighbours 4 Ag at 2.75 Å, 4 Tb at 2.93 Å
Volume 80.1 Å³ per formula unit, formation energy -82 kcal/mol